Crystal structures (computed, ±5 kJ/mol per atom)

Li2Mn2P2O9
Space group P-1 (No. 2), 60 atoms in the conventional cell
Cell: a = 5.643 Å, b = 8.256 Å, c = 15.593 Å, α = 90.00 °, β = 88.22 °, γ = 89.99 °
Li ×2 at 0.0045 0.9829 0.7933; neighbours 3 O at 1.84–1.94 Å
Li ×2 at 0.4810 0.0249 0.1978; neighbours 3 O at 1.83–1.96 Å
Li ×2 at 0.9840 0.4760 0.6988; neighbours 3 O at 1.83–1.96 Å
Li ×2 at 0.5019 0.5178 0.2940; neighbours 3 O at 1.84–1.93 Å
Mn ×1 at 0.0000 0.0000 0.5000; neighbours 6 O at 1.86–2.06 Å
Mn ×1 at 0.5000 0.0000 0.5000; neighbours 6 O at 1.86–2.08 Å
Mn ×2 at 0.2481 0.2026 0.9453; neighbours 6 O at 1.84–2.27 Å
Mn ×2 at 0.7477 0.2974 0.4453; neighbours 6 O at 1.84–2.28 Å
Mn ×1 at 0.0000 0.5000 0.0000; neighbours 6 O at 1.86–2.07 Å
Mn ×1 at 0.5000 0.5000 0.0000; neighbours 6 O at 1.86–2.06 Å
P ×2 at 0.7510 0.1689 0.0660; neighbours 4 O at 1.51–1.57 Å
P ×2 at 0.2467 0.2067 0.3440; neighbours 4 O at 1.51–1.56 Å
P ×2 at 0.7478 0.2933 0.8440; neighbours 4 O at 1.51–1.56 Å
P ×2 at 0.2511 0.3311 0.5660; neighbours 4 O at 1.51–1.57 Å
O ×2 at 0.2480 0.9915 0.9836; neighbours 1 P at 1.53 Å, 1 Mn at 1.84 Å
O ×2 at 0.2501 0.0670 0.4116; neighbours 1 P at 1.56 Å, 2 Mn at 2.02–2.08 Å
O ×2 at 0.7549 0.0715 0.4321; neighbours 3 Mn at 1.86–1.88 Å
O ×2 at 0.2388 0.1278 0.2566; neighbours 1 P at 1.51 Å, 2 Li at 1.83 Å
O ×2 at 0.7517 0.1366 0.1612; neighbours 1 P at 1.51 Å, 2 Li at 1.85 Å
O ×2 at 0.5242 0.1855 0.8602; neighbours 1 P at 1.56 Å, 1 Li at 1.96 Å, 1 Mn at 2.02 Å
O ×2 at 0.9693 0.1870 0.8533; neighbours 1 P at 1.54 Å, 1 Li at 1.94 Å, 1 Mn at 2.17 Å
O ×2 at 0.0283 0.2355 0.5419; neighbours 1 P at 1.54 Å, 2 Mn at 2.06–2.28 Å
O ×2 at 0.4803 0.2368 0.5359; neighbours 1 P at 1.57 Å, 2 Mn at 2.04–2.10 Å
O ×2 at 0.5282 0.2647 0.0417; neighbours 1 P at 1.54 Å, 2 Mn at 2.06–2.27 Å
O ×2 at 0.9802 0.2631 0.0361; neighbours 1 P at 1.57 Å, 2 Mn at 2.04–2.10 Å
O ×2 at 0.0231 0.3146 0.3602; neighbours 1 P at 1.56 Å, 1 Li at 1.96 Å, 1 Mn at 2.02 Å
O ×2 at 0.4682 0.3128 0.3532; neighbours 1 P at 1.54 Å, 1 Li at 1.93 Å, 1 Mn at 2.17 Å
O ×2 at 0.2529 0.3634 0.6612; neighbours 1 P at 1.51 Å, 2 Li at 1.85 Å
O ×2 at 0.7408 0.3721 0.7566; neighbours 1 P at 1.51 Å, 2 Li at 1.83 Å
O ×2 at 0.2550 0.4284 0.9321; neighbours 3 Mn at 1.86–1.88 Å
O ×2 at 0.7509 0.4330 0.9116; neighbours 1 P at 1.56 Å, 2 Mn at 2.02–2.07 Å
O ×2 at 0.7477 0.5085 0.4836; neighbours 1 P at 1.53 Å, 1 Mn at 1.84 Å
Volume 181.5 Å³ per formula unit, formation energy -3470 kJ/mol

---

Tl2Ti4O9
Space group C2/m (No. 12), 60 atoms in the conventional cell
Cell: a = 18.901 Å, b = 3.773 Å, c = 12.013 Å, β = 106.92 °
Ti ×4 at 0.2470 0.0000 0.6673; neighbours 6 O at 1.74–2.24 Å
Ti ×4 at 0.3358 0.5000 0.8770; neighbours 6 O at 1.77–2.19 Å
Ti ×4 at 0.3738 0.5000 0.6396; neighbours 6 O at 1.71–2.32 Å
Ti ×4 at 0.2041 0.0000 0.8965; neighbours 6 O at 1.79–2.16 Å
Tl ×4 at 0.0837 0.5000 0.5892; neighbours 8 O at 2.76–3.11 Å
Tl ×4 at 0.0158 0.5000 0.8286; neighbours 6 O at 2.69–3.03 Å
O ×4 at 0.2684 0.5000 0.7012; neighbours 4 Ti at 1.95–2.32 Å
O ×4 at 0.3062 0.0000 0.8584; neighbours 4 Ti at 1.96–2.24 Å
O ×4 at 0.3467 0.0000 0.6444; neighbours 3 Ti at 1.96–1.98 Å
O ×4 at 0.2316 0.5000 0.9221; neighbours 4 Ti at 1.96–2.19 Å
O ×4 at 0.4126 0.5000 0.8203; neighbours 2 Ti at 1.77–2.08 Å, 2 Tl at 2.69 Å
O ×4 at 0.4608 0.5000 0.6240; neighbours 1 Ti at 1.71 Å, 6 Tl at 3.03–3.11 Å
O ×4 at 0.1256 0.0000 0.9609; neighbours 2 Ti at 1.86 Å, 2 Tl at 2.91 Å
O ×4 at 0.1642 0.0000 0.7422; neighbours 2 Ti at 1.79–2.02 Å, 2 Tl at 2.76 Å
O ×4 at 0.1853 0.0000 0.5275; neighbours 2 Ti at 1.74–1.99 Å, 2 Tl at 2.94 Å
Volume 204.9 Å³ per formula unit, formation energy -4020 kJ/mol

---

BaZnLaRuO6
Space group Cm (No. 8), 20 atoms in the conventional cell
Cell: a = 9.714 Å, b = 5.623 Å, c = 5.677 Å, β = 125.43 °
Ba ×2 at 0.2501 0.0000 0.7510; neighbours 12 O at 2.59–3.09 Å
La ×2 at 0.2494 0.5000 0.2604; neighbours 12 O at 2.44–3.24 Å
Zn ×2 at 0.4973 0.5000 0.0000; neighbours 6 O at 2.07–2.10 Å
Ru ×2 at 0.9993 0.5000 0.4989; neighbours 6 O at 1.92–1.97 Å
O ×4 at 0.9663 0.2445 0.6930; neighbours 1 Ru at 1.95 Å, 1 Zn at 2.10 Å, 2 La at 2.52–3.12 Å, 2 Ba at 2.72–2.92 Å
O ×4 at 0.0354 0.2689 0.2825; neighbours 1 Ru at 1.95 Å, 1 Zn at 2.07 Å, 2 La at 2.52–3.10 Å, 2 Ba at 2.70–2.96 Å
O ×2 at 0.7411 0.0000 0.8225; neighbours 1 Ru at 1.97 Å, 1 Zn at 2.07 Å, 2 La at 2.44–3.24 Å, 2 Ba at 2.85 Å
O ×2 at 0.7586 0.5000 0.2152; neighbours 1 Ru at 1.92 Å, 1 Zn at 2.08 Å, 2 Ba at 2.59–3.09 Å, 2 La at 2.83 Å
Volume 126.3 Å³ per formula unit, formation energy -2266 kJ/mol

---

Mg6FeSb
Space group Amm2 (No. 38), 16 atoms in the conventional cell
Cell: a = 4.970 Å, b = 6.226 Å, c = 10.631 Å
Mg ×4 at 0.0000 0.2438 0.0821; neighbours 2 Fe at 2.95–3.21 Å, 8 Mg at 3.04–3.19 Å, 2 Sb at 3.09 Å
Mg ×2 at 0.0000 0.5000 0.8348; neighbours 10 Mg at 3.06–3.09 Å, 2 Fe at 3.11 Å
Mg ×4 at 0.5000 0.2403 0.9105; neighbours 2 Sb at 2.97–3.19 Å, 2 Fe at 2.98 Å, 8 Mg at 2.99–3.23 Å
Mg ×2 at 0.5000 0.5000 0.6665; neighbours 10 Mg at 3.05–3.11 Å, 2 Sb at 3.11 Å
Fe ×2 at 0.0000 0.5000 0.3445; neighbours 10 Mg at 2.95–3.21 Å, 2 Sb at 3.11 Å
Sb ×2 at 0.5000 0.5000 0.1690; neighbours 10 Mg at 2.97–3.19 Å, 2 Fe at 3.11 Å
Volume 164.5 Å³ per formula unit, formation energy 45 kJ/mol

---

VH6SO10
Space group P1 (No. 1), 36 atoms in the conventional cell
Cell: a = 7.445 Å, b = 7.524 Å, c = 7.781 Å, α = 79.88 °, β = 76.12 °, γ = 62.14 °
V ×1 at 0.7287 0.1172 0.8090; neighbours 6 O at 1.58–2.20 Å
V ×1 at 0.3032 0.8455 0.1933; neighbours 6 O at 1.57–2.21 Å
H ×1 at 0.4650 0.5156 0.7293; neighbours 1 O at 0.97 Å
H ×1 at 0.4856 0.4350 0.2806; neighbours 1 O at 0.98 Å
H ×1 at 0.8647 0.6381 0.9309; neighbours 1 O at 0.97 Å
H ×1 at 0.1455 0.5186 0.0784; neighbours 1 O at 0.98 Å
H ×1 at 0.8239 0.2701 0.4891; neighbours 1 O at 0.97 Å
H ×1 at 0.0950 0.9398 0.5038; neighbours 1 O at 0.97 Å
H ×1 at 0.9696 0.2281 0.8246; neighbours 1 O at 0.99 Å
H ×1 at 0.0044 0.8240 0.1812; neighbours 1 O at 0.99 Å
H ×1 at 0.7781 0.0990 0.4497; neighbours 1 O at 0.99 Å
H ×1 at 0.3261 0.8017 0.5298; neighbours 1 O at 0.99 Å
H ×1 at 0.3265 0.4037 0.7936; neighbours 1 O at 0.97 Å
H ×1 at 0.6654 0.4929 0.1793; neighbours 1 O at 0.97 Å
S ×1 at 0.4345 0.9139 0.7796; neighbours 4 O at 1.44–1.52 Å
S ×1 at 0.5600 0.0746 0.2246; neighbours 4 O at 1.44–1.53 Å
O ×1 at 0.4715 0.7573 0.6709; neighbours 1 S at 1.45 Å
O ×1 at 0.4017 0.2396 0.3244; neighbours 1 S at 1.44 Å
O ×1 at 0.4710 0.8108 0.9628; neighbours 1 S at 1.52 Å, 1 V at 1.91 Å
O ×1 at 0.5514 0.1434 0.0287; neighbours 1 S at 1.53 Å, 1 V at 1.87 Å
O ×1 at 0.2326 0.0812 0.7886; neighbours 1 S at 1.44 Å
O ×1 at 0.7663 0.0212 0.2542; neighbours 1 S at 1.46 Å
O ×1 at 0.8228 0.2900 0.8143; neighbours 1 H at 0.99 Å, 1 V at 1.75 Å
O ×1 at 0.1519 0.7278 0.1719; neighbours 1 H at 0.99 Å, 1 V at 1.78 Å
O ×1 at 0.9819 0.5608 0.5507; neighbours 1 O at 1.21 Å
O ×1 at 0.9195 0.5134 0.4455; neighbours 1 O at 1.21 Å
O ×1 at 0.5981 0.9816 0.7124; neighbours 1 S at 1.48 Å, 1 V at 2.02 Å
O ×1 at 0.5258 0.8927 0.2587; neighbours 1 S at 1.47 Å, 1 V at 2.04 Å
O ×1 at 0.1188 0.4485 0.0006; neighbours 1 H at 0.98 Å, 1 O at 1.44 Å
O ×1 at 0.8959 0.5431 0.0334; neighbours 1 H at 0.97 Å, 1 O at 1.44 Å
O ×1 at 0.9223 0.9125 0.8466; neighbours 1 V at 1.58 Å
O ×1 at 0.1398 0.0724 0.1759; neighbours 1 V at 1.57 Å
O ×1 at 0.8350 0.1372 0.5315; neighbours 2 H at 0.97–0.99 Å, 1 V at 2.12 Å
O ×1 at 0.2209 0.8232 0.4608; neighbours 2 H at 0.97–0.99 Å, 1 V at 2.02 Å
O ×1 at 0.4621 0.3873 0.7303; neighbours 2 H at 0.97 Å, 1 V at 2.20 Å
O ×1 at 0.5345 0.5381 0.2610; neighbours 2 H at 0.97 Å, 1 V at 2.21 Å
Volume 186.6 Å³ per formula unit, formation energy -2254 kJ/mol

---

Sm3SbO7
Space group Cmcm (No. 63), 44 atoms in the conventional cell
Cell: a = 7.494 Å, b = 10.669 Å, c = 7.582 Å
Sm ×4 at 0.5000 0.0000 0.0000; neighbours 8 O at 2.34–2.66 Å
Sm ×8 at 0.7649 0.2344 0.2500; neighbours 7 O at 2.24–2.55 Å
Sb ×4 at 0.0000 0.0000 0.0000; neighbours 6 O at 1.97–2.01 Å
O ×16 at 0.8067 0.1232 0.9720; neighbours 1 Sb at 1.97 Å, 3 Sm at 2.33–2.66 Å
O ×4 at 0.5000 0.5619 0.2500; neighbours 2 Sb at 2.01 Å, 2 Sm at 2.55 Å
O ×4 at 0.5000 0.1290 0.2500; neighbours 4 Sm at 2.28–2.34 Å
O ×4 at 0.5000 0.8647 0.2500; neighbours 4 Sm at 2.24–2.38 Å
Volume 151.5 Å³ per formula unit, formation energy -3440 kJ/mol

Crystal structures (±1.2 kcal/mol per atom)

### CaYZn2
Space group Fm-3m (No. 225), 16 atoms in the conventional cell
Cell: a = 7.203 Å
Ca ×4 at 0.5000 0.5000 0.5000; neighbours 8 Zn at 3.12 Å, 6 Y at 3.60 Å
Y ×4 at 0.5000 0.5000 0.0000; neighbours 8 Zn at 3.12 Å, 6 Ca at 3.60 Å
Zn ×8 at 0.7500 0.7500 0.2500; neighbours 4 Ca at 3.12 Å, 4 Y at 3.12 Å
Volume 93.4 Å³ per formula unit, formation energy -24 kcal/mol

---

### Li2AgCd
Space group Fm-3m (No. 225), 16 atoms in the conventional cell
Cell: a = 6.402 Å
Li ×8 at 0.7500 0.7500 0.7500; neighbours 4 Cd at 2.77 Å, 4 Ag at 2.77 Å
Cd ×4 at 0.0000 0.5000 0.0000; neighbours 8 Li at 2.77 Å, 6 Ag at 3.20 Å
Ag ×4 at 0.0000 0.0000 0.0000; neighbours 8 Li at 2.77 Å, 6 Cd at 3.20 Å
Volume 65.6 Å³ per formula unit, formation energy -16 kcal/mol

---

### SmOs2CP
Space group Cmcm (No. 63), 20 atoms in the conventional cell
Cell: a = 3.853 Å, b = 11.008 Å, c = 7.026 Å
Sm ×4 at 0.0000 0.4552 0.7500; neighbours 4 C at 2.65 Å, 3 P at 3.03–3.13 Å, 10 Os at 3.18–3.45 Å, 4 Sm at 3.65–3.85 Å
P ×4 at 0.5000 0.2307 0.7500; neighbours 6 Os at 2.41–2.47 Å, 3 Sm at 3.03–3.13 Å
Os ×8 at 0.0000 0.1674 0.5542; neighbours 1 C at 1.88 Å, 3 P at 2.41–2.47 Å, 3 Os at 2.75 Å, 5 Sm at 3.18–3.45 Å
C ×4 at 0.5000 0.5000 0.5000; neighbours 2 Os at 1.88 Å, 4 Sm at 2.65 Å
Volume 74.5 Å³ per formula unit, formation energy -58 kcal/mol